# Relaxed crystal structures (computed, ±1.2 kcal/mol per atom)

### NdH6NSO10
Space group P2_1/m (No. 11), 38 atoms in the conventional cell
Cell: a = 6.162 Å, b = 6.951 Å, c = 8.901 Å, β = 93.49 °
Nd ×2 at 0.1532 0.2500 0.7895; neighbours 9 O at 2.40–2.62 Å
H ×4 at 0.7822 0.3632 0.5583; neighbours 1 O at 0.97 Å
H ×4 at 0.3985 0.9153 0.0957; neighbours 1 O at 0.97 Å
H ×4 at 0.4748 0.0502 0.2267; neighbours 1 O at 0.97 Å
S ×2 at 0.9966 0.2500 0.1168; neighbours 4 O at 1.46–1.49 Å
N ×2 at 0.3200 0.2500 0.4784; neighbours 3 O at 1.23–1.26 Å
O ×2 at 0.2169 0.2500 0.0592; neighbours 1 S at 1.48 Å, 1 Nd at 2.41 Å
O ×2 at 0.8459 0.2500 0.9800; neighbours 1 S at 1.49 Å, 1 Nd at 2.62 Å
O ×4 at 0.9672 0.4213 0.2092; neighbours 1 S at 1.46 Å, 1 Nd at 2.40 Å
O ×2 at 0.4146 0.2500 0.3613; neighbours 1 N at 1.23 Å
O ×4 at 0.2708 0.4045 0.5425; neighbours 1 N at 1.26 Å, 1 Nd at 2.59 Å
O ×2 at 0.8245 0.2500 0.6169; neighbours 2 H at 0.97 Å, 1 Nd at 2.47 Å
O ×4 at 0.4762 0.0491 0.8393; neighbours 2 H at 0.97 Å, 1 Nd at 2.45 Å
Volume 190.3 Å³ per formula unit, formation energy −656 kcal/mol

### Tb2Fe17
Space group R-3m (No. 166), 57 atoms in the conventional cell
Cell: a = 8.487 Å, c = 12.415 Å
Tb ×6 at 0.6667 0.3333 0.9931; neighbours 19 Fe at 3.01–3.26 Å, 1 Tb at 3.97 Å
Fe ×6 at 0.6667 0.3333 0.4296; neighbours 13 Fe at 2.39–2.77 Å, 1 Tb at 3.03 Å
Fe ×18 at 0.8335 0.1665 0.8226; neighbours 9 Fe at 2.45–2.65 Å, 3 Tb at 3.07–3.24 Å
Fe ×18 at 0.0393 0.3726 0.6667; neighbours 11 Fe at 2.43–3.50 Å, 2 Tb at 3.01 Å
Fe ×9 at 0.8333 0.6667 0.1667; neighbours 10 Fe at 2.43–2.60 Å, 2 Tb at 3.26 Å
Volume 258.2 Å³ per formula unit, formation energy 5 kcal/mol

### P4N7
Space group P2_1/c (No. 14), 44 atoms in the conventional cell
Cell: a = 7.168 Å, b = 4.855 Å, c = 15.383 Å, β = 92.03 °
P ×4 at 0.7709 0.6797 0.9557; neighbours 4 N at 1.58–1.69 Å
P ×4 at 0.9580 0.3485 0.2012; neighbours 4 N at 1.57–1.70 Å, 1 P at 2.55 Å
P ×4 at 0.4710 0.7363 0.8138; neighbours 4 N at 1.55–1.66 Å
P ×4 at 0.8251 0.1752 0.0556; neighbours 4 N at 1.56–1.71 Å, 1 P at 2.55 Å
N ×4 at 0.7471 0.2678 0.1542; neighbours 3 P at 1.66–1.70 Å
N ×4 at 0.7993 0.8591 0.0410; neighbours 2 P at 1.56–1.58 Å
N ×4 at 0.7681 0.3586 0.9752; neighbours 2 P at 1.57–1.59 Å
N ×4 at 0.5893 0.7556 0.8996; neighbours 2 P at 1.55–1.58 Å
N ×4 at 0.4988 0.4842 0.7510; neighbours 2 P at 1.58 Å
N ×4 at 0.0244 0.1652 0.2801; neighbours 2 P at 1.57 Å
N ×4 at 0.9624 0.7403 0.8976; neighbours 3 P at 1.69–1.71 Å
Volume 133.7 Å³ per formula unit, formation energy −32 kcal/mol

### NaEuCr4O12
Space group P1 (No. 1), 18 atoms in the conventional cell
Cell: a = 5.250 Å, b = 5.652 Å, c = 7.651 Å, α = 89.64 °, β = 89.69 °, γ = 74.36 °
Na ×1 at 0.8209 0.1028 0.5034; neighbours 6 O at 2.21–3.04 Å
Eu ×1 at 0.5628 0.3868 0.0001; neighbours 10 O at 2.30–3.26 Å
Cr ×1 at 0.0025 0.4984 0.2603; neighbours 6 O at 1.63–2.18 Å
Cr ×1 at 0.0143 0.5159 0.7587; neighbours 6 O at 1.68–2.30 Å
Cr ×1 at 0.4706 0.9323 0.7952; neighbours 4 O at 1.65–1.75 Å
Cr ×1 at 0.3977 0.9203 0.2874; neighbours 5 O at 1.61–2.52 Å
O ×1 at 0.7691 0.3417 0.2676; neighbours 1 Cr at 1.69 Å, 1 Na at 2.22 Å, 1 Eu at 2.30 Å
O ×1 at 0.2770 0.7126 0.1879; neighbours 2 Cr at 1.67–2.18 Å, 1 Eu at 2.50 Å
O ×1 at 0.3073 0.7117 0.8086; neighbours 2 Cr at 1.70–2.16 Å, 1 Eu at 2.44 Å
O ×1 at 0.8129 0.3328 0.7374; neighbours 1 Cr at 1.68 Å, 1 Na at 2.21 Å, 1 Eu at 2.37 Å
O ×1 at 0.2936 0.2176 0.2065; neighbours 2 Cr at 1.73–1.93 Å, 1 Eu at 2.47 Å
O ×1 at 0.7225 0.8220 0.3024; neighbours 2 Cr at 1.65–2.04 Å, 1 Na at 2.37 Å
O ×1 at 0.7665 0.8084 0.6845; neighbours 2 Cr at 1.74–1.89 Å, 1 Na at 2.24 Å
O ×1 at 0.3364 0.2470 0.7602; neighbours 2 Cr at 1.75–1.95 Å, 1 Eu at 2.44 Å
O ×1 at 0.9555 0.5209 0.0035; neighbours 2 Cr at 1.90–1.98 Å, 2 Eu at 2.38–3.07 Å
O ×1 at 0.0953 0.5096 0.4628; neighbours 2 Cr at 1.63–2.30 Å, 1 Na at 3.04 Å
O ×1 at 0.5945 0.9556 0.9903; neighbours 2 Cr at 1.65–2.52 Å, 2 Eu at 2.40–3.26 Å
O ×1 at 0.2827 0.9458 0.4833; neighbours 1 Cr at 1.61 Å, 1 Na at 2.35 Å
Volume 218.6 Å³ per formula unit, formation energy −805 kcal/mol

### Li3Fe4O3F5
Space group P1 (No. 1), 15 atoms in the conventional cell
Cell: a = 5.775 Å, b = 5.891 Å, c = 5.936 Å, α = 60.50 °, β = 80.03 °, γ = 61.23 °
Li ×1 at 0.5749 0.0892 0.0314; neighbours 4 F at 1.89–2.17 Å, 1 O at 2.12 Å
Li ×1 at 0.1947 0.8146 0.4715; neighbours 3 F at 1.93–2.37 Å, 3 O at 2.07–2.18 Å
Li ×1 at 0.6527 0.5455 0.5074; neighbours 4 F at 1.94–2.07 Å, 2 O at 2.16 Å
Fe ×1 at 0.7081 0.4927 0.0151; neighbours 2 O at 1.89–2.32 Å, 4 F at 2.06–2.17 Å
Fe ×1 at 0.1319 0.8284 0.0044; neighbours 3 O at 1.96–2.03 Å, 2 F at 2.20–2.35 Å
Fe ×1 at 0.7075 0.0594 0.4953; neighbours 3 O at 1.97–2.17 Å, 3 F at 2.13–2.21 Å
Fe ×1 at 0.1685 0.3085 0.4959; neighbours 2 O at 1.98–2.00 Å, 4 F at 2.13–2.23 Å
O ×1 at 0.9576 0.0919 0.6510; neighbours 3 Fe at 1.96–1.98 Å, 2 Li at 2.17 Å
O ×1 at 0.3942 0.5092 0.3169; neighbours 4 Fe at 2.00–2.32 Å, 2 Li at 2.16 Å
O ×1 at 0.8942 0.0781 0.1745; neighbours 3 Fe at 1.89–2.03 Å, 2 Li at 2.07–2.12 Å
F ×1 at 0.8647 0.6282 0.1843; neighbours 2 Li at 2.06–2.17 Å, 3 Fe at 2.06–2.20 Å
F ×1 at 0.4691 0.9668 0.8310; neighbours 1 Li at 1.96 Å, 4 Fe at 2.17–2.35 Å
F ×1 at 0.4360 0.5106 0.7995; neighbours 3 Li at 1.94–2.01 Å, 1 Fe at 2.13 Å
F ×1 at 0.4344 0.9838 0.3586; neighbours 3 Li at 1.89–2.01 Å, 2 Fe at 2.20–2.23 Å
F ×1 at 0.9114 0.5931 0.6632; neighbours 2 Li at 2.07–2.37 Å, 3 Fe at 2.13–2.18 Å
Volume 153.5 Å³ per formula unit, formation energy −754 kcal/mol

### MgPd2Cu
Space group I-4m2 (No. 119), 8 atoms in the conventional cell
Cell: a = 3.789 Å, c = 7.939 Å
Mg ×2 at 0.0000 0.5000 0.2500; neighbours 8 Pd at 2.68–2.74 Å, 4 Cu at 2.74 Å
Cu ×2 at 0.0000 0.0000 0.0000; neighbours 8 Pd at 2.68–2.74 Å, 4 Mg at 2.74 Å
Pd ×2 at 0.5000 0.5000 0.0000; neighbours 4 Cu at 2.68 Å, 4 Pd at 2.74 Å, 4 Mg at 2.74 Å
Pd ×2 at 0.5000 0.0000 0.2500; neighbours 4 Mg at 2.68 Å, 4 Pd at 2.74 Å, 4 Cu at 2.74 Å
Volume 57.0 Å³ per formula unit, formation energy −39 kcal/mol